# Mixtures of solids and their lowest-energy products at 0 K (computed, from a machine-learned potential)

4 CrN + 2 U → Cr + Cr2N + CrU2N3   -410 ± 80 kJ/mol
ZnSe + Ba → Zn + BaSe   -284 ± 11 kJ/mol
3 GeSe + 2 In → 3 Ge + In2Se3   -178 ± 30 kJ/mol
MgCl2 + PCl5: no products of lower energy found
PrN + Ca3N2: no products of lower energy found
ScF3 + MoF6: no products of lower energy found

---

3 AsF5 + 5 Sm → 3 As + 5 SmF3
Formation energies (kcal/mol): AsF5 -304.9; Sm 0.0; As 0.0; SmF3 -404.6.
ΔE = 3×(0.0) + 5×(-404.6) − 3×(-304.9) − 5×(0.0) ≈ -1108 ± 10 kcal/mol

SbCl3 + PbCl4 → PbCl2 + SbCl5
Formation energies (kcal/mol): SbCl3 -93; PbCl4 -83; PbCl2 -86; SbCl5 -112.
ΔE = 1×(-86) + 1×(-112) − 1×(-93) − 1×(-83) = -22 ± 1.5 kcal/mol

CrN + Zn: no products of lower energy found

In2Se3 + 2 Gd → 2 In + Gd2Se3
Formation energies (kcal/mol): In2Se3 -76; Gd 0; In 0; Gd2Se3 -250.
ΔE = 2×(0) + 1×(-250) − 1×(-76) − 2×(0) = -174 ± 6 kcal/mol

Nd2O3 + 2 Tb → 2 Nd + Tb2O3
Formation energies (kcal/mol): Nd2O3 -431.8; Tb 0.0; Nd 0.0; Tb2O3 -444.4.
ΔE = 2×(0.0) + 1×(-444.4) − 1×(-431.8) − 2×(0.0) ≈ -13 ± 3 kcal/mol

WF6 + CF4: no products of lower energy found

---

OsCl4 + SrCl2: no products of lower energy found
AsCl3 + Ac -> As + AcCl3   -783 ± 10 kJ/mol
SiCl4 + FeCl2: no products of lower energy found
YbCl3 + EuCl3: no products of lower energy found
Tb2Te3 + 27 Zn -> 2 TbZn12 + 3 ZnTe   -42 ± 120 kJ/mol
CoBr2 + TbBr3: no products of lower energy found

---

Gd2S3 + La2S3: no products of lower energy found
Er2S3 + RuS2: no products of lower energy found